Relaxed crystal structures (calculated, from a machine-learned potential, ±0.05 eV per atom)

LaCoIn5
Space group P4/mmm (No. 123), 7 atoms in the conventional cell
Cell: a = 4.597 Å, c = 7.567 Å
La ×1 at 0.0000 0.0000 0.0000
In ×1 at 0.5000 0.5000 0.0000
In ×4 at 0.5000 0.0000 0.6885
Co ×1 at 0.0000 0.0000 0.5000
Volume 159.9 Å³ per formula unit, formation energy -2.75 eV per formula unit

---

Eu2SiO4
Space group P2_1/c (No. 14), 28 atoms in the conventional cell
Cell: a = 5.634 Å, b = 7.064 Å, c = 10.943 Å, β = 117.77 °
Eu ×4 at 0.3137 0.6571 0.0773
Eu ×4 at 0.9705 0.4997 0.6972
Si ×4 at 0.6608 0.7789 0.9186
O ×4 at 0.6544 0.2309 0.6798
O ×4 at 0.1505 0.1778 0.6398
O ×4 at 0.7548 0.6819 0.0710
O ×4 at 0.7093 0.0048 0.9303
Volume 96.3 Å³ per formula unit, formation energy -23.76 eV per formula unit

* * *

### NdGaSb2
Space group I-42d (No. 122), 32 atoms in the conventional cell
Cell: a = 4.296 Å, c = 44.557 Å
Nd ×8; neighbours 8 Sb at 3.20–3.30 Å, 2 Ga at 3.31 Å, 4 Nd at 4.30 Å
Ga ×8; neighbours 2 Ga at 2.54 Å, 2 Sb at 2.74 Å, 2 Nd at 3.31 Å
Sb ×8; neighbours 2 Ga at 2.74 Å, 4 Nd at 3.20 Å
Sb ×4; neighbours 4 Sb at 3.04 Å, 4 Nd at 3.30 Å
Sb ×4; neighbours 4 Sb at 3.04 Å, 4 Nd at 3.30 Å
Volume 102.8 Å³ per formula unit, formation energy −3.23 eV per formula unit

### NaMg2Sn2PS5O24
Space group P1 (No. 1), 105 atoms in the conventional cell
Cell: a = 8.369 Å, b = 8.379 Å, c = 22.293 Å, α = 90.22 °, β = 90.07 °, γ = 119.80 °
Na: neighbours 6 to 8 O at 2.35–3.05 Å
Mg: neighbours 6 O at 1.91–2.18 Å
Sn: neighbours 6 O at 1.95–2.09 Å
P: neighbours 4 O at 1.48–1.59 Å
S: neighbours 4 O at 1.42–1.52 Å
O: neighbours 0 to 1 P at 1.48–1.59 Å, 0 to 1 Sn at 1.95–2.09 Å, 0 to 1 S at 1.42–1.52 Å, 0 to 1 Mg at 1.91–2.18 Å, 0 to 1 Na at 2.35–3.05 Å
Volume 452.2 Å³ per formula unit, formation energy −69.42 eV per formula unit